Relaxed crystal structures (calculated, machine-learned potential, ±1.2 kcal/mol per atom)

EuNi4B
Space group P6/mmm (No. 191), 12 atoms in the conventional cell
Cell: a = 5.016 Å, c = 6.929 Å
Eu ×1 at 0.0000 0.0000 0.0000; neighbours 18 Ni at 2.90–3.23 Å, 2 Eu at 3.46 Å
Eu ×1 at 0.0000 0.0000 0.5000; neighbours 12 Ni at 2.89 Å, 6 B at 2.90 Å, 2 Eu at 3.46 Å
Ni ×2 at 0.6667 0.3333 0.0000; neighbours 9 Ni at 2.49–2.90 Å, 3 Eu at 2.90 Å
Ni ×6 at 0.5000 0.5000 0.7071; neighbours 2 B at 2.04 Å, 7 Ni at 2.49–2.87 Å, 4 Eu at 2.89–3.23 Å
B ×2 at 0.6667 0.3333 0.5000; neighbours 6 Ni at 2.04 Å, 3 Eu at 2.90 Å
Volume 75.5 Å³ per formula unit, formation energy -39 kcal/mol
Same arrangement of atoms: GdCo4B, GdNi4B, ErNi4B, TmFe4B

PbFe3S2O14
Space group P1 (No. 1), 20 atoms in the conventional cell
Cell: a = 6.674 Å, b = 6.824 Å, c = 7.058 Å, α = 91.79 °, β = 117.15 °, γ = 119.01 °
Fe ×1 at 0.4772 0.4767 0.4828; neighbours 6 O at 1.73–2.15 Å
Fe ×1 at 0.5026 0.0076 0.5005; neighbours 6 O at 1.76–1.94 Å
Fe ×1 at 0.9990 0.0040 0.5015; neighbours 6 O at 1.78–2.10 Å
Pb ×1 at 0.9649 0.9588 0.9755; neighbours 11 O at 2.54–3.07 Å
S ×1 at 0.6157 0.3073 0.9242; neighbours 4 O at 1.42–1.53 Å
S ×1 at 0.3828 0.6913 0.0766; neighbours 4 O at 1.42–1.53 Å
O ×1 at 0.7876 0.3795 0.1611; neighbours 1 S at 1.42 Å
O ×1 at 0.2180 0.6304 0.8398; neighbours 1 S at 1.42 Å
O ×1 at 0.3219 0.1611 0.8406; neighbours 1 S at 1.48 Å, 1 Fe at 2.10 Å, 1 Pb at 2.73 Å
O ×1 at 0.6682 0.5094 0.8341; neighbours 1 S at 1.49 Å, 1 Fe at 2.15 Å, 1 Pb at 2.54 Å
O ×1 at 0.6708 0.1564 0.8166; neighbours 1 S at 1.53 Å, 1 Fe at 1.93 Å, 1 Pb at 2.75 Å
O ×1 at 0.6793 0.8339 0.1630; neighbours 1 S at 1.49 Å, 1 Fe at 2.09 Å, 1 Pb at 2.63 Å
O ×1 at 0.3200 0.4840 0.1568; neighbours 1 S at 1.48 Å, 1 Fe at 2.06 Å, 1 Pb at 2.97 Å
O ×1 at 0.3333 0.8461 0.1862; neighbours 1 S at 1.53 Å, 1 Fe at 1.94 Å, 1 Pb at 2.72 Å
O ×1 at 0.5472 0.2675 0.4296; neighbours 2 Fe at 1.78 Å
O ×1 at 0.1717 0.8925 0.4399; neighbours 2 Fe at 1.76–1.84 Å, 1 Pb at 3.07 Å
O ×1 at 0.1545 0.2642 0.4209; neighbours 2 Fe at 1.73–1.84 Å, 1 Pb at 3.04 Å
O ×1 at 0.5092 0.7556 0.5930; neighbours 2 Fe at 1.87–1.91 Å, 1 Pb at 2.58 Å
O ×1 at 0.8446 0.1236 0.5678; neighbours 2 Fe at 1.78–1.82 Å, 1 Pb at 3.03 Å
O ×1 at 0.8314 0.7500 0.5896; neighbours 2 Fe at 1.86–1.91 Å, 1 Pb at 2.56 Å
Volume 236.6 Å³ per formula unit, formation energy -541 kcal/mol

CeIrPt
Space group Imma (No. 74), 12 atoms in the conventional cell
Cell: a = 5.353 Å, b = 5.424 Å, c = 7.666 Å
Ce ×4 at 0.0000 0.7500 0.3729; neighbours 6 Ir at 3.15 Å, 6 Pt at 3.17–3.19 Å, 4 Ce at 3.27–3.34 Å
Ir ×4 at 0.5000 0.5000 0.5000; neighbours 4 Pt at 2.70 Å, 2 Ir at 2.71 Å, 6 Ce at 3.15 Å
Pt ×4 at 0.7500 0.7500 0.7500; neighbours 2 Pt at 2.68 Å, 4 Ir at 2.70 Å, 6 Ce at 3.17–3.19 Å
Volume 55.6 Å³ per formula unit, formation energy -63 kcal/mol

CaPd2As2
Space group I4/mmm (No. 139), 10 atoms in the conventional cell
Cell: a = 4.270 Å, c = 10.127 Å
Ca ×2 at 0.0000 0.0000 0.0000; neighbours 8 As at 3.25 Å, 8 Pd at 3.31 Å, 4 Ca at 4.27 Å
As ×4 at 0.5000 0.5000 0.8806; neighbours 1 As at 2.42 Å, 4 Pd at 2.51 Å, 4 Ca at 3.25 Å
Pd ×4 at 0.5000 0.0000 0.7500; neighbours 4 As at 2.51 Å, 4 Pd at 3.02 Å, 4 Ca at 3.31 Å
Volume 92.3 Å³ per formula unit, formation energy -91 kcal/mol
Same arrangement of atoms: SrAu2Si2, NpCu2Si2, NpCu2Ge2

K2SrVB5O12
Space group P2_1 (No. 4), 42 atoms in the conventional cell
Cell: a = 6.594 Å, b = 8.335 Å, c = 9.968 Å, β = 100.00 °
K ×2 at 0.8941 0.6576 0.5977; neighbours 9 O at 2.57–3.50 Å
K ×2 at 0.1698 0.5729 0.2567; neighbours 8 O at 2.55–3.42 Å
Sr ×2 at 0.5700 0.1907 0.0280; neighbours 9 O at 2.48–2.85 Å
V ×2 at 0.6624 0.3983 0.3076; neighbours 4 O at 1.65–1.87 Å
B ×2 at 0.6584 0.4332 0.8002; neighbours 4 O at 1.45–1.50 Å
B ×2 at 0.8762 0.6455 0.9282; neighbours 3 O at 1.35–1.38 Å
B ×2 at 0.0207 0.3811 0.9063; neighbours 4 O at 1.45–1.50 Å
B ×2 at 0.7246 0.8828 0.2581; neighbours 3 O at 1.34–1.39 Å
B ×2 at 0.4755 0.3939 0.5621; neighbours 3 O at 1.36–1.38 Å
O ×2 at 0.5493 0.4817 0.1569; neighbours 1 V at 1.70 Å, 2 Sr at 2.56–2.76 Å, 1 K at 2.95 Å
O ×2 at 0.4519 0.4015 0.8374; neighbours 2 B at 1.38–1.50 Å, 2 Sr at 2.61–2.77 Å
O ×2 at 0.7119 0.8742 0.3953; neighbours 2 B at 1.38 Å, 2 K at 2.82–3.50 Å
O ×2 at 0.4696 0.3979 0.4250; neighbours 1 B at 1.36 Å, 1 V at 1.87 Å, 2 K at 2.78–3.10 Å
O ×2 at 0.7316 0.2123 0.2717; neighbours 1 V at 1.67 Å, 1 Sr at 2.48 Å, 1 K at 2.62 Å
O ×2 at 0.6527 0.4043 0.6544; neighbours 2 B at 1.36–1.47 Å, 2 K at 2.76–3.07 Å
O ×2 at 0.8046 0.3332 0.8878; neighbours 2 B at 1.45 Å, 1 Sr at 2.55 Å, 1 K at 2.63 Å
O ×2 at 0.8736 0.4946 0.3770; neighbours 1 V at 1.65 Å, 3 K at 2.55–3.19 Å
O ×2 at 0.7089 0.6024 0.8318; neighbours 2 B at 1.38–1.47 Å, 1 Sr at 2.60 Å, 1 K at 2.85 Å
O ×2 at 0.0462 0.5504 0.9573; neighbours 2 B at 1.36–1.50 Å, 1 Sr at 2.77 Å, 1 K at 2.96 Å
O ×2 at 0.9126 0.8671 0.2255; neighbours 2 B at 1.34–1.46 Å, 2 K at 2.97–3.13 Å
O ×2 at 0.8495 0.7859 0.9908; neighbours 2 B at 1.35–1.45 Å, 1 Sr at 2.85 Å, 1 K at 3.42 Å
Volume 269.8 Å³ per formula unit, formation energy -1340 kcal/mol

CuC8N4S4Cl
Space group P1 (No. 1), 18 atoms in the conventional cell
Cell: a = 5.495 Å, b = 6.069 Å, c = 10.221 Å, α = 100.99 °, β = 104.06 °, γ = 91.44 °
Cu ×1 at 0.7757 0.5994 0.7936; neighbours 1 C at 2.01 Å, 1 N at 2.10 Å, 2 S at 2.18–2.25 Å
C ×1 at 0.9426 0.4741 0.3164; neighbours 1 N at 1.16 Å, 1 C at 1.44 Å
C ×1 at 0.1834 0.4214 0.6649; neighbours 1 N at 1.24 Å, 1 C at 1.28 Å
C ×1 at 0.7661 0.4246 0.9729; neighbours 1 N at 1.17 Å, 1 C at 1.42 Å
C ×1 at 0.2880 0.7848 0.0811; neighbours 1 N at 1.16 Å, 1 C at 1.44 Å
C ×1 at 0.7355 0.3054 0.2743; neighbours 1 C at 1.44 Å, 2 S at 1.62–1.75 Å
C ×1 at 0.0043 0.5529 0.6660; neighbours 1 C at 1.28 Å, 1 S at 1.62 Å, 1 Cu at 2.01 Å
C ×1 at 0.5893 0.5059 0.0472; neighbours 2 C at 1.38–1.42 Å, 1 S at 1.75 Å
C ×1 at 0.4801 0.6979 0.0161; neighbours 2 C at 1.38–1.44 Å, 1 S at 1.71 Å
S ×1 at 0.7381 0.0978 0.3538; neighbours 1 C at 1.62 Å
S ×1 at 0.8303 0.7541 0.6262; neighbours 1 C at 1.62 Å, 1 Cu at 2.18 Å
S ×1 at 0.4759 0.3330 0.1418; neighbours 2 C at 1.75 Å
S ×1 at 0.5361 0.8370 0.8947; neighbours 1 C at 1.71 Å, 1 Cu at 2.25 Å
N ×1 at 0.1150 0.6049 0.3590; neighbours 1 C at 1.16 Å
N ×1 at 0.3869 0.3322 0.6802; neighbours 1 C at 1.24 Å, 1 Cl at 1.79 Å
N ×1 at 0.9144 0.3604 0.9116; neighbours 1 C at 1.17 Å, 1 Cu at 2.10 Å
N ×1 at 0.1231 0.8585 0.1233; neighbours 1 C at 1.16 Å
Cl ×1 at 0.3653 0.0555 0.5768; neighbours 1 N at 1.79 Å
Volume 323.7 Å³ per formula unit, formation energy 247 kcal/mol